# Crystal structure (calculated, ±3 kJ/mol per atom)

### ZnNiSi4O10
Space group Ccce (No. 68), 128 atoms in the conventional cell, origin choice 2
Cell: a = 9.951 Å, b = 10.187 Å, c = 14.528 Å
Zn ×8 at 0.5000 0.2500 0.0065; neighbours 4 O at 2.05–2.08 Å
Si ×16 at 0.1999 0.2877 0.1451; neighbours 4 O at 1.61 Å
Si ×16 at 0.5426 0.0494 0.1456; neighbours 4 O at 1.60–1.62 Å
Ni ×8 at 0.2500 0.0000 0.0608; neighbours 4 O at 1.96–2.05 Å
O ×16 at 0.1545 0.1781 0.0719; neighbours 1 Si at 1.61 Å, 1 Zn at 2.05 Å, 1 Ni at 2.05 Å
O ×16 at 0.4246 0.0872 0.0759; neighbours 1 Si at 1.60 Å, 1 Ni at 1.96 Å, 1 Zn at 2.08 Å
O ×16 at 0.1420 0.1754 0.8578; neighbours 2 Si at 1.62 Å
O ×16 at 0.6242 0.9209 0.1134; neighbours 2 Si at 1.61 Å
O ×8 at 0.6620 0.2500 0.7500; neighbours 2 Si at 1.62 Å
O ×8 at 0.5000 0.9767 0.7500; neighbours 2 Si at 1.60 Å
Volume 184.1 Å³ per formula unit, formation energy -4157 kJ/mol